Relaxed crystal structure (calculated, from a machine-learned potential, ±0.05 eV/atom)

### MnFePd6
Space group P4/mmm (No. 123), 8 atoms in the conventional cell
Cell: a = 3.855 Å, c = 7.706 Å
Mn ×1 at 0.0000 0.0000 0.5000
Fe ×1 at 0.0000 0.0000 0.0000
Pd ×1 at 0.5000 0.5000 0.0000
Pd ×1 at 0.5000 0.5000 0.5000
Pd ×4 at 0.5000 0.0000 0.2453
Volume 114.5 Å³ per formula unit, formation energy -0.269 eV/atom
Same arrangement of atoms: Ni6AlSi, CrMnPt6, Ni6CuAl, Ni6GaSi

* * *

Relaxed crystal structure (±1.2 kcal/mol per atom)

### MgHoAg
Space group P-62m (No. 189), 9 atoms in the conventional cell
Cell: a = 7.610 Å, c = 4.092 Å
Ho ×3; neighbours 5 Ag at 3.08–3.14 Å, 6 Mg at 3.30–3.42 Å, 6 Ho at 3.98–4.09 Å
Mg ×3; neighbours 4 Ag at 2.78–2.92 Å, 2 Mg at 3.26 Å, 6 Ho at 3.30–3.42 Å
Ag ×2; neighbours 3 Mg at 2.92 Å, 6 Ho at 3.08 Å
Ag ×1; neighbours 6 Mg at 2.78 Å, 3 Ho at 3.14 Å
Volume 68.4 Å³ per formula unit, formation energy -17 kcal/mol